# Crystal structures (calculated, ±0.05 eV per atom)

### Eu4Al
Space group P-1 (No. 2), 10 atoms in the conventional cell
Cell: a = 7.064 Å, b = 7.111 Å, c = 9.130 Å, α = 68.99 °, β = 78.17 °, γ = 62.12 °
Eu ×2 at 0.9381 0.2405 0.5752
Eu ×2 at 0.3613 0.2364 0.8216
Eu ×2 at 0.4722 0.7613 0.6233
Eu ×2 at 0.8110 0.3055 0.9863
Al ×2 at 0.8385 0.7958 0.7736
Volume 189.0 Å³ per formula unit, formation energy -0.25 eV per formula unit

---

### EuAl2
Space group Fd-3m (No. 227), 24 atoms in the conventional cell, origin choice 2
Cell: a = 8.080 Å
Eu ×8 at 0.3750 0.8750 0.8750
Al ×16 at 0.5000 0.5000 0.0000
Volume 65.9 Å³ per formula unit, formation energy -1.19 eV per formula unit

---

### EuAlF5
Space group I4_1/a (No. 88), 448 atoms in the conventional cell, origin choice 2
Cell: a = 19.858 Å, c = 14.322 Å
Eu ×16 at 0.4195 0.6144 0.6279
Eu ×16 at 0.4183 0.6159 0.1209
Eu ×16 at 0.3394 0.6568 0.3749
Eu ×16 at 0.0912 0.5910 0.1241
Al ×16 at 0.4231 0.5078 0.3739
Al ×16 at 0.2484 0.5015 0.1251
Al ×16 at 0.2430 0.6764 0.1253
Al ×8 at 0.5000 0.7500 0.2710
Al ×8 at 0.5000 0.7500 0.4803
F ×16 at 0.4888 0.5051 0.6237
F ×16 at 0.4857 0.5081 0.1274
F ×16 at 0.4683 0.8324 0.2679
F ×16 at 0.4457 0.7288 0.3756
F ×16 at 0.4323 0.7271 0.5552
F ×16 at 0.4328 0.7271 0.1954
F ×16 at 0.4266 0.5748 0.2880
F ×16 at 0.4249 0.5744 0.4609
F ×16 at 0.3390 0.5200 0.6234
F ×16 at 0.3362 0.5223 0.1265
F ×16 at 0.3329 0.5261 0.3712
F ×16 at 0.3074 0.6609 0.2113
F ×16 at 0.3062 0.6570 0.0403
F ×16 at 0.3072 0.6596 0.5380
F ×16 at 0.2486 0.5034 0.0000
F ×16 at 0.2215 0.5865 0.1290
F ×16 at 0.1767 0.6815 0.0393
F ×16 at 0.1769 0.6845 0.2107
F ×16 at 0.0939 0.0565 0.0414
F ×16 at 0.0311 0.6673 0.0165
Volume 88.2 Å³ per formula unit, formation energy -28.37 eV per formula unit

---

### EuAlGa
Space group C2/m (No. 12), 12 atoms in the conventional cell
Cell: a = 10.791 Å, b = 4.602 Å, c = 7.599 Å, β = 134.01 °
Eu ×4 at 0.5492 0.0000 0.8015
Al ×4 at 0.6623 0.5000 0.5948
Ga ×4 at 0.8390 0.0000 0.7771
Volume 67.9 Å³ per formula unit, formation energy -1.53 eV per formula unit